Relaxed crystal structures (calculated, from a machine-learned potential, ±1.2 kcal/mol per atom)

### CsReO4
Space group I4_1/amd (No. 141), 24 atoms in the conventional cell, origin choice 2
Cell: a = 5.811 Å, c = 14.655 Å
Cs ×4 at 0.0000 0.7500 0.1250; neighbours 12 O at 3.06–3.41 Å
Re ×4 at 0.0000 0.2500 0.3750; neighbours 4 O at 1.73 Å
O ×16 at 0.5000 0.0055 0.1925; neighbours 1 Re at 1.73 Å, 3 Cs at 3.06–3.41 Å
Volume 123.7 Å³ per formula unit, formation energy -268 kcal/mol
Same arrangement of atoms: CsBrO4

### Sr2FeMoO6
Space group P4/n (No. 85), 100 atoms in the conventional cell, origin choice 2
Cell: a = 5.531 Å, c = 39.526 Å
Sr ×4 at 0.7500 0.2500 0.6001; neighbours 12 O at 2.62–2.96 Å
Sr ×4 at 0.2500 0.7500 0.7001; neighbours 12 O at 2.61–2.95 Å
Sr ×4 at 0.7500 0.2500 0.8001; neighbours 12 O at 2.62–2.96 Å
Sr ×4 at 0.2500 0.7500 0.9000; neighbours 12 O at 2.62–2.95 Å
Sr ×2 at 0.7500 0.2500 0.0000; neighbours 12 O at 2.62–2.95 Å
Sr ×2 at 0.2500 0.7500 0.5000; neighbours 12 O at 2.61–2.95 Å
Fe ×2 at 0.2500 0.2500 0.6488; neighbours 6 O at 1.93–2.07 Å
Fe ×2 at 0.7500 0.7500 0.7502; neighbours 6 O at 2.01 Å
Fe ×2 at 0.2500 0.2500 0.8500; neighbours 6 O at 2.01 Å
Fe ×2 at 0.7500 0.7500 0.9500; neighbours 6 O at 2.01 Å
Fe ×2 at 0.7500 0.7500 0.4485; neighbours 6 O at 1.92–2.06 Å
Mo ×2 at 0.7500 0.7500 0.6509; neighbours 6 O at 1.92–2.01 Å
Mo ×2 at 0.2500 0.2500 0.7499; neighbours 6 O at 1.93 Å
Mo ×2 at 0.7500 0.7500 0.8501; neighbours 6 O at 1.93 Å
Mo ×2 at 0.2500 0.2500 0.9500; neighbours 6 O at 1.93 Å
Mo ×2 at 0.2500 0.2500 0.4510; neighbours 6 O at 1.91–2.01 Å
O ×2 at 0.2500 0.2500 0.6001; neighbours 2 Fe at 1.92 Å, 4 Sr at 2.77 Å
O ×8 at 0.5364 0.0260 0.6502; neighbours 1 Mo at 1.93 Å, 1 Fe at 2.01 Å, 4 Sr at 2.61–2.96 Å
O ×2 at 0.7500 0.7500 0.6993; neighbours 1 Mo at 1.92 Å, 1 Fe at 2.01 Å, 4 Sr at 2.77 Å
O ×2 at 0.7500 0.7500 0.6000; neighbours 2 Mo at 2.01 Å, 4 Sr at 2.77 Å
O ×8 at 0.0360 0.5256 0.7500; neighbours 1 Mo at 1.93 Å, 1 Fe at 2.01 Å, 4 Sr at 2.61–2.96 Å
O ×2 at 0.2500 0.2500 0.7989; neighbours 1 Mo at 1.94 Å, 1 Fe at 2.02 Å, 4 Sr at 2.77 Å
O ×2 at 0.2500 0.2500 0.7011; neighbours 1 Mo at 1.93 Å, 1 Fe at 2.07 Å, 4 Sr at 2.77 Å
O ×8 at 0.5353 0.0255 0.8500; neighbours 1 Mo at 1.93 Å, 1 Fe at 2.01 Å, 4 Sr at 2.62–2.95 Å
O ×2 at 0.7500 0.7500 0.8990; neighbours 1 Mo at 1.93 Å, 1 Fe at 2.02 Å, 4 Sr at 2.77 Å
O ×2 at 0.7500 0.7500 0.8011; neighbours 1 Mo at 1.94 Å, 1 Fe at 2.01 Å, 4 Sr at 2.77 Å
O ×8 at 0.0356 0.5256 0.9500; neighbours 1 Mo at 1.93 Å, 1 Fe at 2.01 Å, 4 Sr at 2.62–2.95 Å
O ×2 at 0.2500 0.2500 0.9990; neighbours 1 Mo at 1.94 Å, 1 Fe at 2.02 Å, 4 Sr at 2.77 Å
O ×2 at 0.2500 0.2500 0.9010; neighbours 1 Mo at 1.93 Å, 1 Fe at 2.02 Å, 4 Sr at 2.77 Å
O ×8 at 0.5257 0.0368 0.4501; neighbours 1 Mo at 1.93 Å, 1 Fe at 2.01 Å, 4 Sr at 2.61–2.96 Å
O ×2 at 0.7500 0.7500 0.5007; neighbours 1 Mo at 1.91 Å, 1 Fe at 2.06 Å, 4 Sr at 2.77 Å
Volume 120.9 Å³ per formula unit, formation energy -597 kcal/mol

### Li3Cr4P2O8F9
Space group P-1 (No. 2), 52 atoms in the conventional cell
Cell: a = 6.929 Å, b = 7.435 Å, c = 14.081 Å, α = 89.92 °, β = 88.48 °, γ = 74.15 °
Li ×2 at 0.7726 0.6171 0.7936; neighbours 3 F at 1.87–1.92 Å, 1 O at 1.97 Å
Li ×2 at 0.1667 0.4326 0.5539; neighbours 2 F at 1.91–2.00 Å, 1 O at 2.11 Å
Li ×2 at 0.3145 0.3364 0.9843; neighbours 1 F at 1.88 Å, 2 O at 1.93–2.06 Å
Cr ×2 at 0.0325 0.9490 0.7544; neighbours 4 F at 1.88–1.95 Å, 2 O at 1.90–1.94 Å
Cr ×2 at 0.4847 0.0374 0.2569; neighbours 4 F at 1.87–1.95 Å, 2 O at 1.89–1.93 Å
Cr ×2 at 0.3093 0.6854 0.3852; neighbours 2 O at 1.88–1.97 Å, 4 F at 1.91–2.00 Å
Cr ×2 at 0.3399 0.6831 0.1235; neighbours 4 F at 1.89–1.97 Å, 2 O at 1.93–1.95 Å
P ×2 at 0.3454 0.7085 0.8943; neighbours 4 O at 1.51–1.55 Å
P ×2 at 0.3564 0.7131 0.6037; neighbours 4 O at 1.52–1.55 Å
O ×2 at 0.1331 0.7951 0.8636; neighbours 1 P at 1.51 Å, 1 Cr at 1.94 Å
O ×2 at 0.1688 0.7553 0.6690; neighbours 1 P at 1.53 Å, 1 Cr at 1.90 Å
O ×2 at 0.3003 0.7950 0.5058; neighbours 1 P at 1.52 Å, 1 Cr at 1.88 Å
O ×2 at 0.3808 0.7643 0.9964; neighbours 1 P at 1.54 Å, 1 Cr at 1.93 Å, 1 Li at 2.06 Å
O ×2 at 0.4792 0.2089 0.3570; neighbours 1 P at 1.53 Å, 1 Cr at 1.89 Å
O ×2 at 0.4985 0.2307 0.1676; neighbours 1 P at 1.53 Å, 1 Cr at 1.93 Å, 1 Li at 1.97 Å
O ×2 at 0.3939 0.4930 0.8901; neighbours 1 P at 1.55 Å, 1 Li at 1.93 Å, 1 Cr at 1.95 Å
O ×2 at 0.4300 0.4974 0.5955; neighbours 1 P at 1.55 Å, 1 Cr at 1.97 Å, 1 Li at 2.11 Å
F ×2 at 0.1971 0.1512 0.2459; neighbours 1 Li at 1.87 Å, 2 Cr at 1.93–1.95 Å
F ×2 at 0.2374 0.0712 0.7485; neighbours 2 Cr at 1.87 Å
F ×2 at 0.1271 0.5438 0.4309; neighbours 2 Li at 1.91–2.00 Å, 1 Cr at 1.95 Å
F ×2 at 0.2054 0.5019 0.0848; neighbours 2 Li at 1.88–1.92 Å, 1 Cr at 1.92 Å
F ×2 at 0.0813 0.8837 0.3466; neighbours 2 Cr at 1.93 Å
F ×2 at 0.0942 0.8645 0.1499; neighbours 2 Cr at 1.89–1.95 Å
F ×2 at 0.3050 0.5905 0.2524; neighbours 1 Li at 1.89 Å, 2 Cr at 1.97–2.00 Å
F ×2 at 0.5224 0.1370 0.8438; neighbours 2 Cr at 1.91–1.93 Å
F ×2 at 0.5301 0.1585 0.6594; neighbours 2 Cr at 1.89–1.91 Å
Volume 348.8 Å³ per formula unit, formation energy -1642 kcal/mol

### LiVP2O8
Space group P1 (No. 1), 36 atoms in the conventional cell
Cell: a = 7.172 Å, b = 8.235 Å, c = 8.280 Å, α = 119.70 °, β = 90.93 °, γ = 90.18 °
Li ×1 at 0.6341 0.7063 0.0333; neighbours 4 O at 1.87–2.29 Å
Li ×1 at 0.4886 0.3235 0.6491; neighbours 6 O at 1.94–2.46 Å
Li ×1 at 0.4973 0.6786 0.3554; neighbours 5 O at 1.93–2.34 Å
V ×1 at 0.0675 0.3385 0.6642; neighbours 6 O at 1.73–1.98 Å
V ×1 at 0.9239 0.6780 0.3406; neighbours 6 O at 1.73–2.03 Å
V ×1 at 0.0002 0.0096 0.9994; neighbours 6 O at 1.80–1.91 Å
P ×1 at 0.7730 0.6516 0.6778; neighbours 4 O at 1.49–1.58 Å
P ×1 at 0.7621 0.3248 0.9567; neighbours 4 O at 1.47–1.63 Å
P ×1 at 0.2281 0.9743 0.6488; neighbours 4 O at 1.46–1.62 Å
P ×1 at 0.7680 0.0463 0.3510; neighbours 4 O at 1.47–1.58 Å
P ×1 at 0.2253 0.3702 0.3252; neighbours 4 O at 1.47–1.61 Å
P ×1 at 0.2242 0.6861 0.0405; neighbours 4 O at 1.48–1.56 Å
O ×1 at 0.9474 0.1575 0.4671; neighbours 1 P at 1.58 Å, 1 V at 1.78 Å
O ×1 at 0.2386 0.4966 0.8647; neighbours 1 P at 1.52 Å, 1 V at 1.93 Å, 1 Li at 2.46 Å
O ×1 at 0.6175 0.6036 0.7636; neighbours 1 P at 1.49 Å, 2 Li at 1.96–2.21 Å
O ×1 at 0.9444 0.5262 0.6638; neighbours 1 P at 1.58 Å, 1 V at 1.78 Å
O ×1 at 0.9314 0.3264 0.8286; neighbours 1 P at 1.63 Å, 1 V at 1.73 Å
O ×1 at 0.5959 0.2596 0.8345; neighbours 1 P at 1.47 Å, 1 Li at 2.00 Å
O ×1 at 0.2503 0.3847 0.5143; neighbours 1 P at 1.52 Å, 1 V at 1.98 Å, 1 Li at 2.22 Å
O ×1 at 0.1557 0.0464 0.8466; neighbours 1 P at 1.54 Å, 1 V at 1.83 Å
O ×1 at 0.2464 0.1454 0.6250; neighbours 1 P at 1.52 Å, 1 V at 1.95 Å, 1 Li at 2.21 Å
O ×1 at 0.8495 0.8526 0.8007; neighbours 1 P at 1.54 Å, 1 V at 1.84 Å
O ×1 at 0.1446 0.8198 0.9751; neighbours 1 P at 1.55 Å, 1 V at 1.81 Å
O ×1 at 0.6067 0.1707 0.4126; neighbours 1 P at 1.47 Å, 1 Li at 1.94 Å
O ×1 at 0.3857 0.8461 0.5903; neighbours 1 P at 1.46 Å, 1 Li at 1.93 Å
O ×1 at 0.0475 0.8567 0.5251; neighbours 1 P at 1.62 Å, 1 V at 1.73 Å
O ×1 at 0.1453 0.1700 0.1941; neighbours 1 P at 1.56 Å, 1 V at 1.80 Å
O ×1 at 0.8438 0.2046 0.0326; neighbours 1 P at 1.53 Å, 1 V at 1.87 Å
O ×1 at 0.8249 0.9649 0.1453; neighbours 1 P at 1.55 Å, 1 V at 1.91 Å, 1 Li at 2.29 Å
O ×1 at 0.7385 0.6302 0.4851; neighbours 1 P at 1.53 Å, 1 V at 1.97 Å, 1 Li at 2.16 Å
O ×1 at 0.4023 0.7498 0.1482; neighbours 1 P at 1.48 Å, 2 Li at 1.87–2.17 Å
O ×1 at 0.0644 0.6849 0.1655; neighbours 1 P at 1.56 Å, 1 V at 1.80 Å
O ×1 at 0.0473 0.4927 0.3349; neighbours 1 P at 1.61 Å, 1 V at 1.75 Å
O ×1 at 0.3819 0.4293 0.2540; neighbours 1 P at 1.47 Å, 1 Li at 1.97 Å
O ×1 at 0.7504 0.5260 0.1195; neighbours 1 P at 1.54 Å, 1 V at 2.03 Å, 1 Li at 2.11 Å
O ×1 at 0.7470 0.8680 0.3666; neighbours 1 P at 1.54 Å, 1 V at 1.95 Å, 1 Li at 2.34 Å
Volume 141.6 Å³ per formula unit, formation energy -652 kcal/mol

### RbK2GaBr6
Space group Fm-3m (No. 225), 40 atoms in the conventional cell
Cell: a = 11.243 Å
K ×8 at 0.7500 0.2500 0.7500; neighbours 12 Br at 3.99 Å
Rb ×4 at 0.0000 0.0000 0.0000; neighbours 6 Br at 3.12 Å
Ga ×4 at 0.0000 0.0000 0.5000; neighbours 6 Br at 2.50 Å
Br ×24 at 0.7227 0.0000 0.0000; neighbours 1 Ga at 2.50 Å, 1 Rb at 3.12 Å, 4 K at 3.99 Å
Volume 355.3 Å³ per formula unit, formation energy -340 kcal/mol
Same arrangement of atoms: Cs2AgIrF6, Sr2SmCrO6, Ba2YRuO6, Sr2CoZrO6

### LaNiGa3
Space group I-4m2 (No. 119), 10 atoms in the conventional cell
Cell: a = 4.196 Å, c = 10.485 Å
La ×2 at 0.0000 0.0000 0.0000; neighbours 14 Ga at 3.23–3.97 Å, 4 Ni at 3.36 Å, 4 La at 4.20 Å
Ga ×4 at 0.0000 0.0000 0.6212; neighbours 3 Ga at 2.49–2.54 Å, 2 Ni at 2.49 Å, 5 La at 3.23–3.97 Å
Ga ×2 at 0.5000 0.0000 0.7500; neighbours 4 Ga at 2.49 Å, 4 Ni at 2.97 Å, 4 La at 3.36 Å
Ni ×2 at 0.0000 0.5000 0.7500; neighbours 8 Ga at 2.49–2.97 Å, 4 La at 3.36 Å
Volume 92.3 Å³ per formula unit, formation energy -73 kcal/mol
Same arrangement of atoms: NdNiGa3, LaCuGa3

### Ba2MgTi2S6
Space group R3 (No. 146), 33 atoms in the conventional cell
Cell: a = 6.902 Å, c = 18.273 Å
Ba ×3 at 0.0000 0.0000 0.3750; neighbours 9 S at 3.07–4.00 Å
Ba ×3 at 0.3333 0.6667 0.2871; neighbours 9 S at 3.03–4.00 Å
Mg ×3 at 0.6667 0.3333 0.1686; neighbours 6 S at 2.53–2.63 Å
Ti ×3 at 0.0000 0.0000 0.1610; neighbours 6 S at 2.43–2.64 Å, 1 Ti at 2.82 Å
Ti ×3 at 0.6667 0.3333 0.3398; neighbours 6 S at 2.42–2.61 Å, 1 Ti at 2.82 Å
S ×9 at 0.4372 0.4246 0.4165; neighbours 2 Ti at 2.42 Å, 1 Mg at 2.63 Å, 3 Ba at 3.07–4.00 Å
S ×9 at 0.3359 0.0966 0.2506; neighbours 1 Mg at 2.53 Å, 2 Ti at 2.61–2.64 Å, 3 Ba at 3.03–4.00 Å
Volume 251.3 Å³ per formula unit, formation energy -461 kcal/mol

### Sr2FeTaO6
Space group Fm-3m (No. 225), 40 atoms in the conventional cell
Cell: a = 7.916 Å
Sr ×8 at 0.2500 0.7500 0.2500; neighbours 12 O at 2.80 Å
Ta ×4 at 0.5000 0.5000 0.5000; neighbours 6 O at 1.97 Å
Fe ×4 at 0.0000 0.5000 0.5000; neighbours 6 O at 1.99 Å
O ×24 at 0.7486 0.5000 0.5000; neighbours 1 Ta at 1.97 Å, 1 Fe at 1.99 Å, 4 Sr at 2.80 Å
Volume 124.0 Å³ per formula unit, formation energy -691 kcal/mol
Same arrangement of atoms: Ba2GdSbO6, Sr2CdWO6, Ba2TbIrO6, NaSr2ReO6